Mixtures of solids and their lowest-energy products at 0 K (calculated, machine-learned potential)

HgTe + CaTe: no products of lower energy found
NiCl2 + LiCl: no products of lower energy found
Er2Te3 + 2 Ho = Er + ErTe + 2 HoTe   -0.90 ± 0.3 eV
GeSe2 + MoSe2: no products of lower energy found
SiCl4 + MoCl6: no products of lower energy found
TbF3 + AlF3: no products of lower energy found
Ga2S3 + Fe: no products of lower energy found
PmN + Sr3N2: no products of lower energy found
Ta3N5 + 5 Lu = 3 Ta + 5 LuN   -11.62 ± 1.1 eV
Nd2S3 + Bi: no products of lower energy found